## Reaction energies between solids at 0 K (calculated)

4 ScI3 + 3 ZrF4 → 4 ScF3 + 3 ZrI4
Formation energies (kJ/mol): ScI3 -501.3; ZrF4 -1918.8; ScF3 -1652.7; ZrI4 -498.3.
ΔE = 4×(-1652.7) + 3×(-498.3) − 4×(-501.3) − 3×(-1918.8) ≈ -344 ± 20 kJ/mol

3 Ag2Se + 2 LuBr3 → 6 AgBr + Lu2Se3
Formation energies (kJ/mol): Ag2Se -41.4; LuBr3 -768.2; AgBr -93.9; Lu2Se3 -1022.5.
ΔE = 6×(-93.9) + 1×(-1022.5) − 3×(-41.4) − 2×(-768.2) ≈ 75 ± 50 kJ/mol

Sc2S3 + 2 LaBr3 → 2 ScBr3 + La2S3
Formation energies (kJ/mol): Sc2S3 -1068; LaBr3 -885; ScBr3 -711; La2S3 -1201.
ΔE = 2×(-711) + 1×(-1201) − 1×(-1068) − 2×(-885) = 215 ± 30 kJ/mol

3 BaCl2 + Y2Se3 → 3 BaSe + 2 YCl3
Formation energies (kJ/mol): BaCl2 -865; Y2Se3 -1060; BaSe -462; YCl3 -1018.
ΔE = 3×(-462) + 2×(-1018) − 3×(-865) − 1×(-1060) = 233 ± 40 kJ/mol

2 Rb2O + HfS2 → 2 Rb2S + HfO2
Formation energies (kJ/mol): Rb2O -324; HfS2 -515; Rb2S -351; HfO2 -1122.
ΔE = 2×(-351) + 1×(-1122) − 2×(-324) − 1×(-515) = -661 ± 20 kJ/mol

3 K2O + Nd2Te3 → 3 K2Te + Nd2O3
Formation energies (kJ/mol): K2O -350; Nd2Te3 -831; K2Te -343; Nd2O3 -1807.
ΔE = 3×(-343) + 1×(-1807) − 3×(-350) − 1×(-831) = -955 ± 40 kJ/mol

3 SrI2 + 2 YCl3 → 3 SrCl2 + 2 YI3
Formation energies (kJ/mol): SrI2 -567.8; YCl3 -1017.9; SrCl2 -837.4; YI3 -631.4.
ΔE = 3×(-837.4) + 2×(-631.4) − 3×(-567.8) − 2×(-1017.9) ≈ -36 ± 12 kJ/mol

Rb2S + 2 CsF → 2 RbF + Cs2S
Formation energies (kJ/mol): Rb2S -350.8; CsF -555.3; RbF -557.6; Cs2S -361.1.
ΔE = 2×(-557.6) + 1×(-361.1) − 1×(-350.8) − 2×(-555.3) ≈ -15 ± 15 kJ/mol

3 Rb2Se + 2 YCl3 ⟶ 6 RbCl + Y2Se3   -555 ± 50 kJ/mol
2 AgCl + SrI2 ⟶ 2 AgI + SrCl2   -139 ± 5 kJ/mol
2 KI + CaTe ⟶ K2Te + CaI2   142 ± 17 kJ/mol

2 NaF + Rb2Se -> Na2Se + 2 RbF   32 ± 20 kJ/mol
3 CaS + 2 LaCl3 -> 3 CaCl2 + La2S3   -27 ± 30 kJ/mol
2 Ag3N + 3 BeO -> 3 Ag2O + Be3N2   490 ± 50 kJ/mol
Al2O3 + 2 ScN -> 2 AlN + Sc2O3   -42 ± 30 kJ/mol

2 CdSe + HfO2 = 2 CdO + HfSe2
Formation energies (eV): CdSe -1.506; HfO2 -11.631; CdO -2.662; HfSe2 -4.607.
ΔE = 2×(-2.662) + 1×(-4.607) − 2×(-1.506) − 1×(-11.631) ≈ 4.71 ± 0.2 eV

NaBr + AgCl = NaCl + AgBr
Formation energies (eV): NaBr -3.68; AgCl -1.32; NaCl -4.28; AgBr -0.97.
ΔE = 1×(-4.28) + 1×(-0.97) − 1×(-3.68) − 1×(-1.32) = -0.25 ± 0.03 eV

CaBr2 + SrTe = CaTe + SrBr2
Formation energies (eV): CaBr2 -6.963; SrTe -4.043; CaTe -3.788; SrBr2 -7.359.
ΔE = 1×(-3.788) + 1×(-7.359) − 1×(-6.963) − 1×(-4.043) ≈ -0.14 ± 0.15 eV